## Relaxed crystal structures (calculated, from a machine-learned potential, ±0.05 eV per atom)

### Mg6FeAl
Space group Amm2 (No. 38), 16 atoms in the conventional cell
Cell: a = 4.827 Å, b = 6.122 Å, c = 10.605 Å
Mg ×4 at 0.5000 0.2601 0.0865; neighbours 2 Al at 2.90–3.23 Å, 8 Mg at 2.94–3.18 Å, 2 Fe at 2.98 Å
Mg ×2 at 0.5000 0.0000 0.3319; neighbours 10 Mg at 2.98–3.07 Å, 2 Al at 3.06 Å
Mg ×4 at 0.0000 0.7463 0.4150; neighbours 2 Fe at 2.94–3.18 Å, 8 Mg at 3.00–3.11 Å, 2 Al at 3.01 Å
Mg ×2 at 0.0000 0.0000 0.1666; neighbours 10 Mg at 2.98–3.06 Å, 2 Fe at 3.06 Å
Al ×2 at 0.5000 0.5000 0.3219; neighbours 2 Fe at 2.86 Å, 10 Mg at 2.90–3.23 Å
Fe ×2 at 0.0000 0.5000 0.1765; neighbours 2 Al at 2.86 Å, 10 Mg at 2.94–3.18 Å
Volume 156.7 Å³ per formula unit, formation energy 0.99 eV per formula unit

### K2LiS2
Space group Imm2 (No. 44), 10 atoms in the conventional cell
Cell: a = 3.269 Å, b = 5.331 Å, c = 14.848 Å
K ×2 at 0.5000 0.5000 0.6273; neighbours 6 S at 3.19–3.22 Å
K ×2 at 0.5000 0.0000 0.4751; neighbours 6 S at 3.17–3.32 Å
Li ×2 at 0.5000 0.0000 0.7860; neighbours 3 S at 2.30–2.38 Å
S ×2 at 0.0000 0.5000 0.4409; neighbours 1 Li at 2.30 Å, 6 K at 3.17–3.22 Å
S ×2 at 0.0000 0.0000 0.6697; neighbours 2 Li at 2.38 Å, 6 K at 3.19–3.32 Å
Volume 129.4 Å³ per formula unit, formation energy -5.26 eV per formula unit

### Mg6MnVO8
Space group P4/mmm (No. 123), 16 atoms in the conventional cell
Cell: a = 4.240 Å, c = 8.498 Å
Mg ×1 at 0.0000 0.0000 0.0000; neighbours 6 O at 2.12 Å
Mg ×1 at 0.0000 0.0000 0.5000; neighbours 6 O at 2.12 Å
Mg ×4 at 0.0000 0.5000 0.7491; neighbours 6 O at 2.12–2.13 Å
Mn ×1 at 0.5000 0.5000 0.0000; neighbours 6 O at 2.12–2.15 Å
V ×1 at 0.5000 0.5000 0.5000; neighbours 6 O at 2.10–2.12 Å
O ×2 at 0.5000 0.5000 0.7474; neighbours 1 V at 2.10 Å, 4 Mg at 2.12 Å, 1 Mn at 2.15 Å
O ×2 at 0.0000 0.0000 0.7499; neighbours 6 Mg at 2.12 Å
O ×2 at 0.0000 0.5000 0.0000; neighbours 2 Mn at 2.12 Å, 4 Mg at 2.12 Å
O ×2 at 0.0000 0.5000 0.5000; neighbours 4 Mg at 2.12 Å, 2 V at 2.12 Å
Volume 152.8 Å³ per formula unit, formation energy -45.38 eV per formula unit


## JFe2Al10 in Cmcm (No. 63): J = Ce, Pr, Nd, Tb, Dy, Ho, Er, Tm and Lu (±5 kJ/mol per atom)

compound: CeFe2Al10, PrFe2Al10, NdFe2Al10, TbFe2Al10, DyFe2Al10, HoFe2Al10, ErFe2Al10, TmFe2Al10, LuFe2Al10
a (Å): 8.923, 8.931, 8.921, 8.891, 8.890, 8.889, 8.885, 8.884, 8.881
b (Å): 10.178, 10.170, 10.158, 10.107, 10.100, 10.091, 10.083, 10.077, 10.065
c (Å): 9.013, 9.022, 9.012, 8.962, 8.952, 8.943, 8.936, 8.928, 8.913
volume per formula unit (Å³): 204.7, 204.9, 204.2, 201.3, 200.9, 200.5, 200.1, 199.8, 199.2
energy of formation (kJ/mol): -446, -438, -437, -433, -431, -430, -425, -420, -408